# Relaxed crystal structures (computed, ±0.03 eV per atom)

### Cs2SiS6O21
Space group P-3 (No. 147), 180 atoms in the conventional cell
Cell: a = 16.621 Å, c = 11.455 Å
Cs ×6 at 0.6961 0.0068 0.4191
Cs ×6 at 0.6409 0.9913 0.9216
Si ×2 at 0.0000 0.0000 0.2068
Si ×2 at 0.3333 0.6667 0.2842
Si ×2 at 0.6667 0.3333 0.2851
S ×6 at 0.8060 0.9412 0.1276
S ×6 at 0.8258 0.8475 0.3240
S ×6 at 0.6181 0.1425 0.6318
S ×6 at 0.4858 0.8476 0.1770
S ×6 at 0.4749 0.1917 0.3654
S ×6 at 0.2994 0.8087 0.8369
O ×6 at 0.7857 0.9997 0.1962
O ×6 at 0.9082 0.9797 0.1137
O ×6 at 0.7606 0.9067 0.0194
O ×6 at 0.9274 0.9052 0.2967
O ×6 at 0.7976 0.8905 0.4091
O ×6 at 0.7767 0.8465 0.2013
O ×6 at 0.5196 0.1106 0.6966
O ×6 at 0.6575 0.2453 0.6224
O ×6 at 0.5906 0.1012 0.5201
O ×6 at 0.4245 0.7449 0.1936
O ×6 at 0.6722 0.1192 0.7050
O ×6 at 0.4487 0.8822 0.0919
O ×6 at 0.5803 0.8723 0.1699
O ×6 at 0.8006 0.7532 0.3389
O ×6 at 0.5762 0.2592 0.3788
O ×6 at 0.3523 0.7608 0.8038
O ×6 at 0.4287 0.1832 0.4726
O ×6 at 0.4574 0.1110 0.3031
O ×6 at 0.4411 0.2502 0.2857
O ×6 at 0.3615 0.9044 0.8559
O ×6 at 0.2281 0.7567 0.9187
Volume 456.8 Å³ per formula unit, formation energy -51.64 eV per formula unit

---

### MnOF
Space group P2/c (No. 13), 24 atoms in the conventional cell
Cell: a = 4.978 Å, b = 5.613 Å, c = 10.380 Å, β = 118.21 °
Mn ×4 at 0.7552 0.1475 0.9918
Mn ×2 at 0.5000 0.4066 0.2500
Mn ×2 at 0.0000 0.6954 0.2500
O ×4 at 0.0328 0.9126 0.1125
O ×4 at 0.5679 0.6468 0.1430
F ×4 at 0.5536 0.1594 0.1201
F ×4 at 0.0339 0.4140 0.1277
Volume 31.9 Å³ per formula unit, formation energy -6.97 eV per formula unit

---

# Reactions of solids, 0 K

P2O5 + 3 BaO ⟶ Ba3P2O8
Formation energies (kJ/mol): P2O5 -1521.9; BaO -552.8; Ba3P2O8 -4119.0.
ΔE = 1×(-4119.0) − 1×(-1521.9) − 3×(-552.8) ≈ -939 ± 20 kJ/mol

2 Ta2O5 + 5 EuO ⟶ Eu5Ta4O15
Formation energies (kJ/mol): Ta2O5 -2072.4; EuO -596.2; Eu5Ta4O15 -7728.8.
ΔE = 1×(-7728.8) − 2×(-2072.4) − 5×(-596.2) ≈ -603 ± 40 kJ/mol

---

# Reactions of CaO with oxides of group 6 (±0.17 eV)

element: Cr, Mo, W
reaction: 2 CrO3 + CaO ⟶ CaCr2O7, 2 MoO3 + CaO ⟶ CaMo2O7, 2 WO3 + CaO ⟶ CaW2O7
energy per formula unit of product (eV): -1.41, -0.69, 0.04
change in volume (%): 11.9, 37.3, 34.8

---

# Reactions of V2O5 with oxides of the 3d metals (±0.15 eV)

| element | reaction | energy per formula unit of product (eV) |
| --- | --- | --- |
| Mn | MnO + V2O5 -> MnV2O6 | -0.85 |
| Co | CoO + V2O5 -> CoV2O6 | -0.62 |
| Ni | NiO + V2O5 -> NiV2O6 | -0.50 |
| Cu | CuO + V2O5 -> CuV2O6 | -0.26 |
| Zn | ZnO + V2O5 -> ZnV2O6 | -0.24 |